## PbInCl3 polymorphs (computed, ±0.8 kcal/mol)

a) R3m, 176.7 Å³ per formula unit, relative energy 5.8 kcal/mol; a = 7.942 Å, c = 9.706 Å
   In (0.333, 0.667, 0.751): 3 Cl at 2.96 Å
   Pb (0.333, 0.667, 0.167): 6 Cl at 2.83 Å
   Cl (0.484, 0.969, 0.969): 2 Pb at 2.83 Å, 1 In at 2.96 Å

b) Cm, 177.0 Å³ per formula unit, relative energy 5.8 kcal/mol; a = 8.000 Å, b = 7.879 Å, c = 5.618 Å, β = 90.4 °
   In (0.409, 0.500, 0.084): 3 Cl at 2.97 Å
   Pb (0.998, 0.500, 0.500): 6 Cl at 2.82–2.84 Å
   Cl (0.042, 0.500, 0.000): 2 Pb at 2.83 Å, 1 In at 2.97 Å
   Cl (0.270, 0.272, 0.454): 2 Pb at 2.82–2.84 Å, 1 In at 2.97 Å

c) Cmcm, 149.0 Å³ per formula unit, relative energy 0.0 kcal/mol; a = 4.230 Å, b = 13.347 Å, c = 10.554 Å
   In (0.000, 0.251, 0.250): 6 Cl at 3.09–3.31 Å
   Pb (0.000, 0.000, 0.000): 6 Cl at 2.85–2.88 Å
   Cl (0.000, 0.360, 0.946): 2 Pb at 2.88 Å, 2 In at 3.31 Å
   Cl (0.500, 0.420, 0.250): 2 Pb at 2.85 Å, 2 In at 3.09 Å

## In3Pb polymorphs (±3 kJ/mol)

1) Fm-3m, 107.5 Å³ per formula unit, energy above the lowest 0.9 kJ/mol; a = 7.549 Å
   In (0.250, 0.250, 0.250): 4 Pb at 3.27 Å, 4 In at 3.27 Å
   In (0.500, 0.500, 0.500): 8 In at 3.27 Å
   Pb (0.000, 0.000, 0.000): 8 In at 3.27 Å
2) P6_3/mmc, 106.9 Å³ per formula unit, energy above the lowest 0.0 kJ/mol; a = 6.699 Å, c = 5.501 Å
   In (0.330, 0.165, 0.750): 8 In at 3.32–3.38 Å, 4 Pb at 3.35–3.37 Å
   Pb (0.667, 0.333, 0.250): 12 In at 3.35–3.37 Å

## Li2InPb polymorphs (±0.6 kcal/mol)

a) Fm-3m, 79.5 Å³ per formula unit, relative energy 0.0 kcal/mol; a = 6.824 Å
   Li (0.750, 0.750, 0.750): 4 In at 2.96 Å, 4 Pb at 2.96 Å
   In (0.500, 0.500, 0.000): 8 Li at 2.96 Å, 6 Pb at 3.41 Å
   Pb (0.500, 0.500, 0.500): 8 Li at 2.96 Å, 6 In at 3.41 Å

b) F-43m, 89.9 Å³ per formula unit, relative energy 11.3 kcal/mol; a = 7.110 Å
   Li (0.000, 0.000, 0.000): 4 Pb at 3.08 Å, 4 Li at 3.08 Å
   Li (0.750, 0.250, 0.250): 4 Li at 3.08 Å, 4 In at 3.08 Å
   In (0.500, 0.500, 0.500): 4 Li at 3.08 Å, 4 Pb at 3.08 Å
   Pb (0.750, 0.750, 0.250): 4 Li at 3.08 Å, 4 In at 3.08 Å

## Relaxed crystal structure (±0.03 eV/atom)

### In6PbTe10
Space group C2 (No. 5), 68 atoms in the conventional cell
Cell: a = 15.085 Å, b = 14.920 Å, c = 10.543 Å, β = 90.77 °
In ×4 at 0.5375 0.2806 0.8286
In ×4 at 0.7464 0.9167 0.2441
In ×4 at 0.4580 0.7997 0.6756
In ×4 at 0.1395 0.9856 0.0772
In ×4 at 0.2814 0.1481 0.3419
In ×4 at 0.2873 0.8673 0.3789
Te ×2 at 0.5000 0.6686 0.5000
Te ×4 at 0.5838 0.4129 0.6581
Te ×4 at 0.1607 0.0033 0.3411
Te ×4 at 0.2833 0.0483 0.9384
Te ×4 at 0.4428 0.1059 0.2428
Te ×4 at 0.3954 0.8356 0.1701
Te ×2 at 0.5000 0.5958 0.0000
Te ×4 at 0.3019 0.2062 0.5925
Te ×4 at 0.6327 0.2993 0.0659
Te ×4 at 0.6806 0.7492 0.1637
Te ×4 at 0.3833 0.9562 0.5709
Pb ×4 at 0.8609 0.1327 0.2465
Volume 593.2 Å³ per formula unit, formation energy -0.398 eV/atom

## Relaxed crystal structures (±0.05 eV per atom)

K2PbS2O8
Space group R-3m (No. 166), 39 atoms in the conventional cell
Cell: a = 5.447 Å, c = 20.637 Å
K ×6 at 0.3333 0.6667 0.8680
Pb ×3 at 0.0000 0.0000 0.0000
S ×6 at 0.6667 0.3333 0.7357
O ×18 at 0.5189 0.0378 0.7601
O ×6 at 0.0000 0.0000 0.6687
Volume 176.8 Å³ per formula unit, formation energy -24.89 eV per formula unit

NaPrDySbO6
Space group F-43m (No. 216), 40 atoms in the conventional cell
Cell: a = 8.200 Å
Na ×4 at 0.7500 0.2500 0.2500
Pr ×4 at 0.2500 0.7500 0.7500
Dy ×4 at 0.5000 0.0000 0.0000
Sb ×4 at 0.0000 0.0000 0.0000
O ×24 at 0.7633 0.0000 0.0000
Volume 137.8 Å³ per formula unit, formation energy -26.81 eV per formula unit

Ni3Cr2N4
Space group C2/c (No. 15), 36 atoms in the conventional cell
Cell: a = 8.662 Å, b = 7.131 Å, c = 5.480 Å, β = 91.40 °
Cr ×8 at 0.3142 0.8736 0.1370
Ni ×8 at 0.1156 0.8871 0.5098
Ni ×4 at 0.5000 0.1479 0.2500
N ×8 at 0.6065 0.3334 0.0253
N ×8 at 0.3434 0.8984 0.4750
Volume 84.6 Å³ per formula unit, formation energy 0.55 eV per formula unit

MgTi3V5O16
Space group P1 (No. 1), 25 atoms in the conventional cell
Cell: a = 5.765 Å, b = 5.777 Å, c = 9.599 Å, α = 81.24 °, β = 81.85 °, γ = 61.32 °
Mg ×1 at 0.9132 0.9095 0.0494
Ti ×1 at 0.1522 0.6212 0.7811
Ti ×1 at 0.6026 0.0969 0.7805
Ti ×1 at 0.8701 0.8663 0.3490
V ×1 at 0.3314 0.3267 0.5108
V ×1 at 0.0814 0.1694 0.7720
V ×1 at 0.5871 0.5763 0.9895
V ×1 at 0.8922 0.3785 0.2860
V ×1 at 0.3876 0.8814 0.2862
O ×1 at 0.1993 0.6807 0.4166
O ×1 at 0.4562 0.4482 0.6717
O ×1 at 0.2571 0.2743 0.8905
O ×1 at 0.9573 0.9687 0.6891
O ×1 at 0.0431 0.0355 0.1995
O ×1 at 0.6930 0.1856 0.4157
O ×1 at 0.9930 0.4609 0.6671
O ×1 at 0.4331 0.0129 0.6663
O ×1 at 0.7735 0.7695 0.9061
O ×1 at 0.1939 0.1786 0.4015
O ×1 at 0.5769 0.0087 0.1875
O ×1 at 0.0177 0.5674 0.1864
O ×1 at 0.6872 0.6727 0.4070
O ×1 at 0.2469 0.7793 0.9084
O ×1 at 0.5619 0.5547 0.1798
O ×1 at 0.7688 0.2433 0.9080
Volume 276.4 Å³ per formula unit, formation energy -68.25 eV per formula unit

MgCuFeO2
Space group R3m (No. 160), 15 atoms in the conventional cell
Cell: a = 2.964 Å, c = 23.033 Å
Mg ×3 at 0.6667 0.3333 0.7310
Fe ×3 at 0.6667 0.3333 0.8461
Cu ×3 at 0.0000 0.0000 0.9717
O ×3 at 0.3333 0.6667 0.7820
O ×3 at 0.0000 0.0000 0.8857
Volume 58.4 Å³ per formula unit, formation energy -6.37 eV per formula unit

KAu5
Space group P6/mmm (No. 191), 6 atoms in the conventional cell
Cell: a = 5.640 Å, c = 4.480 Å
K ×1 at 0.0000 0.0000 0.0000
Au ×2 at 0.6667 0.3333 0.0000
Au ×3 at 0.5000 0.0000 0.5000
Volume 123.4 Å³ per formula unit, formation energy -0.64 eV per formula unit

TlReO4
Space group P2_1/c (No. 14), 72 atoms in the conventional cell
Cell: a = 17.335 Å, b = 13.033 Å, c = 5.622 Å, β = 90.42 °
Tl ×4 at 0.0794 0.6292 0.9736
Tl ×4 at 0.7543 0.6307 0.0098
Tl ×4 at 0.4153 0.6234 0.9940
Re ×4 at 0.9165 0.8872 0.9682
Re ×4 at 0.5834 0.8724 0.0062
Re ×4 at 0.2504 0.8756 0.9837
O ×4 at 0.0092 0.1924 0.9402
O ×4 at 0.1712 0.1716 0.9742
O ×4 at 0.0782 0.9990 0.8743
O ×4 at 0.0772 0.0897 0.3354
O ×4 at 0.3476 0.2955 0.3582
O ×4 at 0.5428 0.5483 0.7188
O ×4 at 0.3735 0.4458 0.7130
O ×4 at 0.1816 0.7958 0.8568
O ×4 at 0.2828 0.9600 0.7679
O ×4 at 0.3280 0.8042 0.0876
O ×4 at 0.2107 0.9437 0.2173
O ×4 at 0.4888 0.2019 0.1205
Volume 105.8 Å³ per formula unit, formation energy -8.94 eV per formula unit

Tb3Eu
Space group Pm-3m (No. 221), 4 atoms in the conventional cell
Cell: a = 5.095 Å
Tb ×3 at 0.5000 0.0000 0.0000
Eu ×1 at 0.5000 0.5000 0.5000
Volume 132.3 Å³ per formula unit, formation energy 0.52 eV per formula unit

### KPbPS4
Space group Pnma (No. 62), 28 atoms in the conventional cell
Cell: a = 16.552 Å, b = 6.578 Å, c = 6.493 Å
K ×4 at 0.7884 0.2500 0.4784; neighbours 8 S at 3.30–3.50 Å
P ×4 at 0.4028 0.7500 0.2205; neighbours 4 S at 2.03–2.05 Å
Pb ×4 at 0.4779 0.7500 0.7175; neighbours 8 S at 2.90–3.40 Å
S ×4 at 0.9764 0.2500 0.6483; neighbours 1 P at 2.05 Å, 3 Pb at 2.90–3.40 Å, 1 K at 3.30 Å
S ×4 at 0.3313 0.7500 0.9666; neighbours 1 P at 2.03 Å, 1 Pb at 2.92 Å, 3 K at 3.38–3.50 Å
S ×8 at 0.6215 0.4979 0.6021; neighbours 1 P at 2.04 Å, 2 Pb at 2.99–3.11 Å, 2 K at 3.31 Å
Volume 176.7 Å³ per formula unit, formation energy -5.31 eV per formula unit

### NdZn3As3
Space group Pm (No. 6), 14 atoms in the conventional cell
Cell: a = 4.139 Å, b = 20.310 Å, c = 4.148 Å, β = 119.92 °
Nd ×2 at 0.0109 0.2500 0.0019; neighbours 6 As at 2.96–2.97 Å, 6 Zn at 3.54–3.58 Å, 6 Nd at 4.14 Å
Zn ×2 at 0.6852 0.6203 0.3384; neighbours 4 As at 2.49–2.56 Å, 3 Nd at 3.55–3.58 Å
Zn ×2 at 0.3497 0.8797 0.6664; neighbours 4 As at 2.49–2.56 Å, 3 Nd at 3.54–3.58 Å
Zn ×1 at 0.6070 0.0000 0.3803; neighbours 3 As at 2.38–2.42 Å
Zn ×1 at 0.2284 0.5000 0.6112; neighbours 3 As at 2.38–2.42 Å
As ×2 at 0.6800 0.1637 0.3344; neighbours 3 Zn at 2.53–2.56 Å, 3 Nd at 2.96–2.97 Å
As ×2 at 0.3475 0.3363 0.6699; neighbours 3 Zn at 2.53–2.56 Å, 3 Nd at 2.96–2.97 Å
As ×1 at 0.2703 0.0000 0.7181; neighbours 5 Zn at 2.38–2.49 Å
As ×1 at 0.5537 0.5000 0.2733; neighbours 5 Zn at 2.38–2.49 Å
Volume 151.1 Å³ per formula unit, formation energy -4.82 eV per formula unit

## Relaxed crystal structure (±0.7 kcal/mol per atom)

KPb4V3O12
Space group P6_3 (No. 173), 40 atoms in the conventional cell
Cell: a = 10.023 Å, c = 7.396 Å
K ×2 at 0.6667 0.3333 0.5167; neighbours 9 O at 2.73–2.95 Å
V ×6 at 0.3892 0.3772 0.7472; neighbours 4 O at 1.70–1.74 Å
Pb ×6 at 0.9984 0.7487 0.2510; neighbours 6 O at 2.20–2.66 Å
Pb ×2 at 0.3333 0.6667 0.5225; neighbours 6 O at 2.35–2.94 Å
O ×6 at 0.2561 0.9121 0.0681; neighbours 1 V at 1.70 Å, 2 Pb at 2.51–2.64 Å, 1 K at 2.95 Å
O ×6 at 0.7413 0.0748 0.9303; neighbours 1 V at 1.70 Å, 2 Pb at 2.50–2.66 Å
O ×6 at 0.5874 0.5006 0.7562; neighbours 1 V at 1.74 Å, 2 Pb at 2.20–2.94 Å, 1 K at 2.81 Å
O ×6 at 0.5266 0.8132 0.7342; neighbours 1 V at 1.73 Å, 2 Pb at 2.35–2.60 Å, 1 K at 2.73 Å
Volume 321.7 Å³ per formula unit, formation energy -917 kcal/mol
Same arrangement of atoms: NaPb4As3O12, NaPb4V3O12

## MgCo2Pb2La2Sb2O12 polymorphs (±7 meV/atom)

1) P1, 286.1 Å³ per formula unit, energy above the lowest 90 meV/atom
   La: 7 to 9 O at 2.38–3.28 Å, 0 to 1 Sb at 3.27 Å
   Mg: 4 O at 1.96–2.17 Å
   Co: 3 to 5 O at 1.92–2.38 Å
   Sb: 6 O at 1.98–2.02 Å, 0 to 1 La at 3.27 Å
   Pb: 7 to 8 O at 2.37–3.04 Å
   O: 1 Sb at 1.98–2.02 Å, 0 to 1 Mg at 1.96–2.17 Å, 1 to 2 La at 2.38–3.28 Å, 1 to 2 Pb at 2.37–3.04 Å, 0 to 1 Co at 1.92–2.38 Å
2) P1, 296.4 Å³ per formula unit, energy above the lowest 0 meV/atom
   La: 8 to 9 O at 2.29–3.20 Å
   Mg: 6 O at 2.00–2.53 Å
   Co: 5 O at 1.92–2.19 Å
   Sb: 4 to 6 O at 1.94–2.31 Å
   Pb: 4 to 7 O at 2.16–3.08 Å
   O: 0 to 1 Sb at 1.94–2.31 Å, 0 to 1 Co at 1.92–2.19 Å, 1 to 2 La at 2.29–3.20 Å, 0 to 1 Mg at 2.00–2.53 Å, 0 to 2 Pb at 2.16–3.08 Å
3) P1, 297.3 Å³ per formula unit, energy above the lowest 110 meV/atom
   La: 7 to 8 O at 2.43–2.79 Å, 1 Sb at 3.27 Å
   Mg: 5 O at 1.96–2.33 Å
   Co: 3 to 4 O at 1.87–2.55 Å
   Sb: 6 O at 1.94–2.13 Å, 1 La at 3.27 Å
   Pb: 6 O at 2.33–3.02 Å
   O: 0 to 1 Mg at 1.96–2.33 Å, 0 to 1 Co at 1.87–2.55 Å, 1 Sb at 1.94–2.13 Å, 0 to 2 La at 2.43–2.79 Å, 0 to 2 Pb at 2.33–3.02 Å
4) P1, 284.2 Å³ per formula unit, energy above the lowest 98 meV/atom
   La: 7 to 10 O at 2.34–3.41 Å
   Mg: 5 O at 1.96–2.19 Å
   Co: 4 to 5 O at 1.96–2.35 Å
   Sb: 6 O at 1.95–2.03 Å
   Pb: 7 to 8 O at 2.33–3.06 Å
   O: 1 Sb at 1.95–2.03 Å, 0 to 1 Co at 1.96–2.35 Å, 1 to 2 La at 2.34–3.41 Å, 1 to 2 Pb at 2.33–3.06 Å, 0 to 1 Mg at 1.96–2.19 Å
5) P1, 303.6 Å³ per formula unit, energy above the lowest 52 meV/atom
   La: 6 to 8 O at 2.38–2.73 Å
   Mg: 4 O at 1.91–2.33 Å
   Co: 4 to 5 O at 1.91–2.30 Å
   Sb: 3 to 6 O at 1.97–2.07 Å
   Pb: 6 to 7 O at 2.22–2.96 Å
   O: 0 to 1 Sb at 1.97–2.07 Å, 0 to 1 Co at 1.91–2.30 Å, 1 to 2 Pb at 2.22–2.96 Å, 1 to 2 La at 2.38–2.73 Å, 0 to 1 Mg at 1.91–2.33 Å